# Relaxed crystal structures (computed, from a machine-learned potential, ±0.03 eV per atom)

RbTlO2
Space group R-3m (No. 166), 12 atoms in the conventional cell
Cell: a = 3.445 Å, c = 19.018 Å
Rb ×3; neighbours 6 O at 2.82 Å
Tl ×3; neighbours 6 O at 2.31 Å
O ×6; neighbours 3 Tl at 2.31 Å, 3 Rb at 2.82 Å
Volume 65.1 Å³ per formula unit, formation energy -4.78 eV per formula unit

RbTl3O5
Space group Pnma (No. 62), 36 atoms in the conventional cell
Cell: a = 9.880 Å, b = 3.437 Å, c = 17.250 Å
Rb ×4; neighbours 8 O at 2.83–3.70 Å
Tl ×4; neighbours 6 O at 2.16–2.43 Å
Tl ×4; neighbours 6 O at 2.19–2.40 Å
Tl ×4; neighbours 6 O at 2.12–2.64 Å
O ×4; neighbours 6 Tl at 2.31–2.64 Å
O ×4; neighbours 3 Tl at 2.18–2.24 Å, 2 Rb at 3.13 Å
O ×4; neighbours 3 Tl at 2.15 Å, 2 Rb at 2.83–3.70 Å
O ×4; neighbours 3 Tl at 2.19–2.28 Å, 2 Rb at 3.00 Å
O ×4; neighbours 3 Tl at 2.12–2.26 Å, 2 Rb at 2.99 Å
Volume 146.4 Å³ per formula unit, formation energy -9.06 eV per formula unit

Rb5Tl3O
Space group Cmcm (No. 63), 72 atoms in the conventional cell
Cell: a = 8.583 Å, b = 33.024 Å, c = 8.962 Å
Rb ×8; neighbours 2 O at 2.88–2.91 Å, 9 Rb at 3.56–4.25 Å, 4 Tl at 4.01–4.37 Å
Rb ×8; neighbours 1 O at 2.76 Å, 6 Rb at 3.57–4.10 Å, 4 Tl at 3.76–3.99 Å
Rb ×8; neighbours 1 O at 2.74 Å, 8 Rb at 3.57–4.43 Å, 6 Tl at 3.72–4.49 Å
Rb ×8; neighbours 1 O at 2.61 Å, 6 Rb at 3.38–3.95 Å, 5 Tl at 3.76–4.45 Å
Rb ×8; neighbours 1 O at 2.61 Å, 5 Tl at 3.63–4.53 Å, 8 Rb at 3.67–4.25 Å
Tl ×8; neighbours 5 Tl at 3.01–3.53 Å, 7 Rb at 3.63–4.49 Å
Tl ×8; neighbours 4 Tl at 3.08–3.49 Å, 9 Rb at 3.76–4.53 Å
Tl ×8; neighbours 3 Tl at 3.01–3.49 Å, 8 Rb at 3.72–4.37 Å
O ×4; neighbours 6 Rb at 2.61–2.76 Å
O ×4; neighbours 6 Rb at 2.61–2.91 Å
Volume 317.5 Å³ per formula unit, formation energy -4.39 eV per formula unit

Rb3TmO3
Space group P2_1/c (No. 14), 28 atoms in the conventional cell
Cell: a = 7.645 Å, b = 7.262 Å, c = 11.674 Å, β = 93.07 °
Rb ×4; neighbours 4 O at 2.74–2.95 Å
Rb ×4; neighbours 6 O at 2.77–3.54 Å
Rb ×4; neighbours 5 O at 2.69–3.23 Å
Tm ×4; neighbours 4 O at 2.06–2.17 Å
O ×4; neighbours 1 Tm at 2.08 Å, 6 Rb at 2.77–3.42 Å
O ×4; neighbours 2 Tm at 2.16 Å, 4 Rb at 2.79–3.47 Å
O ×4; neighbours 1 Tm at 2.06 Å, 5 Rb at 2.69–3.54 Å
Volume 161.8 Å³ per formula unit, formation energy -15.29 eV per formula unit

RbTmO2
Space group R-3m (No. 166), 12 atoms in the conventional cell
Cell: a = 3.429 Å, c = 19.344 Å
Rb ×3; neighbours 6 O at 2.89 Å
Tm ×3; neighbours 6 O at 2.28 Å
O ×6; neighbours 3 Tm at 2.28 Å, 3 Rb at 2.89 Å
Volume 65.7 Å³ per formula unit, formation energy -12.19 eV per formula unit

RbTm3O6
Space group P1 (No. 1), 10 atoms in the conventional cell
Cell: a = 3.560 Å, b = 3.560 Å, c = 23.066 Å, α = 86.97 °, β = 86.11 °, γ = 60.77 °
Rb ×1; neighbours 6 O at 2.66–3.49 Å
Tm ×1; neighbours 3 O at 2.19 Å
Tm ×1; neighbours 6 O at 2.19–2.47 Å
Tm ×1; neighbours 8 O at 2.12–2.49 Å
O ×1; neighbours 3 Tm at 2.19 Å, 3 Rb at 3.45–3.49 Å
O ×1; neighbours 1 O at 1.33 Å, 1 Tm at 2.36 Å
O ×1; neighbours 3 Tm at 2.41–2.47 Å, 3 Rb at 2.66 Å
O ×1; neighbours 4 Tm at 2.19–2.44 Å
O ×1; neighbours 1 O at 1.33 Å, 3 Tm at 2.43–2.49 Å
O ×1; neighbours 3 Tm at 2.12–2.14 Å
Volume 254.4 Å³ per formula unit, formation energy -24.50 eV per formula unit